Crystal structure (computed, machine-learned potential, ±0.15 kcal/mol per atom)

### Ac
Space group Fm-3m (No. 225), 4 atoms in the conventional cell
Cell: a = 5.608 Å
Ac ×4 at 0.0000 0.0000 0.0000; neighbours 12 Ac at 3.97 Å
Volume 44.1 Å³ per formula unit, formation energy 0 kcal/mol